# Relaxed crystal structures (calculated, machine-learned potential, ±5 kJ/mol per atom)

### Lu4Ni13C4
Space group Cmmm (No. 65), 42 atoms in the conventional cell
Cell: a = 11.634 Å, b = 11.890 Å, c = 3.804 Å
Lu ×4; neighbours 14 Ni at 2.65–3.01 Å, 7 Lu at 3.80–4.63 Å
Lu ×4; neighbours 11 Ni at 2.62–3.19 Å, 4 C at 2.67 Å, 7 Lu at 3.51–4.63 Å
Ni ×2; neighbours 8 Ni at 2.39–2.49 Å, 4 Lu at 2.93 Å
Ni ×8; neighbours 2 C at 1.87–1.90 Å, 5 Ni at 2.50–2.70 Å, 4 Lu at 2.79–2.89 Å
Ni ×4; neighbours 2 C at 1.90 Å, 8 Ni at 2.66 Å, 4 Lu at 3.00–3.19 Å
Ni ×8; neighbours 1 C at 1.86 Å, 8 Ni at 2.39–2.70 Å, 4 Lu at 3.00 Å
Ni ×4; neighbours 7 Ni at 2.39–2.88 Å, 3 Lu at 2.62–2.65 Å
C ×4; neighbours 6 Ni at 1.86–1.90 Å
C ×4; neighbours 1 C at 1.36 Å, 2 Ni at 1.90 Å, 4 Lu at 2.67 Å
Volume 263.1 Å³ per formula unit, formation energy -709 kJ/mol

---

### HgPb2CrO6
Space group P-1 (No. 2), 20 atoms in the conventional cell
Cell: a = 6.510 Å, b = 7.152 Å, c = 7.512 Å, α = 90.06 °, β = 92.62 °, γ = 111.22 °
Cr ×2; neighbours 4 O at 1.64–1.68 Å
Hg ×2; neighbours 4 O at 1.99–2.74 Å
Pb ×2; neighbours 5 O at 2.24–2.76 Å
Pb ×2; neighbours 7 O at 2.23–3.07 Å
O ×2; neighbours 1 Hg at 2.01 Å, 3 Pb at 2.36–2.39 Å
O ×2; neighbours 1 Hg at 1.99 Å, 2 Pb at 2.23 Å
O ×2; neighbours 1 Cr at 1.64 Å, 1 Hg at 2.74 Å, 2 Pb at 2.85–2.92 Å
O ×2; neighbours 1 Cr at 1.65 Å, 1 Pb at 2.58 Å, 1 Hg at 2.62 Å
O ×2; neighbours 1 Cr at 1.65 Å, 1 Pb at 2.70 Å
O ×2; neighbours 1 Cr at 1.68 Å, 3 Pb at 2.41–3.07 Å
Volume 162.8 Å³ per formula unit, formation energy -1262 kJ/mol

# Relaxed crystal structure (±3 kJ/mol per atom)

### Ba3CaBi2O9
Space group Immm (No. 71), 60 atoms in the conventional cell
Cell: a = 6.037 Å, b = 8.490 Å, c = 18.156 Å
Ba ×4 at 0.0000 0.7572 0.0000; neighbours 12 O at 2.88–3.05 Å
Ba ×8 at 0.0000 0.7481 0.6673; neighbours 12 O at 2.98–3.17 Å
Ca ×4 at 0.5000 0.5000 0.6665; neighbours 6 O at 2.24 Å
Bi ×2 at 0.5000 0.0000 0.0000; neighbours 6 O at 2.03–2.17 Å
Bi ×4 at 0.5000 0.0000 0.6673; neighbours 6 O at 2.01–2.21 Å
Bi ×2 at 0.5000 0.5000 0.0000; neighbours 6 O at 2.07 Å
O ×4 at 0.0000 0.2440 0.5000; neighbours 2 Bi at 2.07–2.17 Å, 4 Ba at 3.02–3.04 Å
O ×8 at 0.5000 0.7640 0.6582; neighbours 1 Bi at 2.01 Å, 1 Ca at 2.25 Å, 4 Ba at 2.88–3.17 Å
O ×8 at 0.7559 0.0000 0.5804; neighbours 2 Bi at 2.07–2.21 Å, 4 Ba at 3.04 Å
O ×8 at 0.2450 0.5000 0.7557; neighbours 1 Bi at 2.03 Å, 1 Ca at 2.24 Å, 4 Ba at 2.98–3.03 Å
O ×8 at 0.7368 0.0000 0.9208; neighbours 1 Bi at 2.03 Å, 1 Ca at 2.24 Å, 4 Ba at 2.97–3.01 Å
Volume 232.6 Å³ per formula unit, formation energy −3307 kJ/mol